## Li2Mn4OF8 polymorphs (calculated, ±10 kJ/mol)

a) P-1, 175.0 Å³ per formula unit, relative energy 6.0 kJ/mol
   Li: 5 F at 1.89–2.17 Å
   Mn: 1 O at 1.99–2.10 Å, 3 to 6 F at 2.02–2.36 Å
   O: 4 Mn at 1.99–2.10 Å
   F: 1 to 2 Li at 1.89–2.17 Å, 2 to 3 Mn at 2.02–2.36 Å

b) Cc, 174.9 Å³ per formula unit, relative energy 0.0 kJ/mol
   Li: 3 to 6 F at 1.93–2.24 Å, 0 to 1 O at 1.90 Å
   Mn: 0 to 1 O at 1.96–2.04 Å, 5 to 6 F at 2.05–2.37 Å
   O: 1 Li at 1.90 Å, 3 Mn at 1.96–2.04 Å
   F: 1 to 2 Li at 1.93–2.24 Å, 2 to 3 Mn at 2.05–2.37 Å

c) P2_12_12, 175.1 Å³ per formula unit, relative energy 28.1 kJ/mol
   Li: 5 to 6 F at 1.87–2.27 Å, 0 to 1 O at 2.23 Å
   Mn: 5 F at 2.05–2.35 Å, 1 O at 2.08–2.14 Å
   O: 4 Mn at 2.08–2.14 Å, 1 Li at 2.23 Å
   F: 1 to 2 Li at 1.87–2.27 Å, 2 to 4 Mn at 2.05–2.35 Å

d) P1, 179.4 Å³ per formula unit, relative energy 46.9 kJ/mol
   Li: 3 to 5 F at 1.81–2.10 Å, 0 to 1 O at 1.86–1.91 Å
   Mn: 0 to 3 O at 1.97–2.24 Å, 2 to 7 F at 2.02–2.54 Å
   O: 0 to 1 Li at 1.86–1.91 Å, 3 to 4 Mn at 1.97–2.24 Å
   F: 0 to 2 Li at 1.81–2.10 Å, 2 to 4 Mn at 2.02–2.54 Å

---

## Na5Mn3F14 polymorphs (±3 kcal/mol)

1) Pna2_1, 272.3 Å³ per formula unit, relative energy 0.4 kcal/mol; a = 12.309 Å, b = 7.424 Å, c = 11.919 Å
   Na: 7 to 8 F at 2.18–2.79 Å
   Mn: 6 F at 1.82–2.10 Å
   F: 1 to 2 Mn at 1.82–2.10 Å, 1 to 4 Na at 2.18–2.79 Å

2) P2_12_12_1, 271.8 Å³ per formula unit, relative energy 0.0 kcal/mol; a = 7.424 Å, b = 11.865 Å, c = 12.340 Å
   Na: 7 F at 2.19–2.83 Å
   Mn: 6 F at 1.82–2.12 Å
   F: 1 to 2 Mn at 1.82–2.12 Å, 1 to 4 Na at 2.19–2.83 Å

3) P2_12_12_1, 289.7 Å³ per formula unit, relative energy 19.7 kcal/mol; a = 9.553 Å, b = 10.731 Å, c = 11.302 Å
   Na: 5 to 7 F at 2.14–2.72 Å
   Mn: 6 F at 1.81–2.36 Å
   F: 1 to 2 Mn at 1.81–2.36 Å, 0 to 3 Na at 2.14–2.72 Å

---

## MgMn5O7F polymorphs (±9 kJ/mol)

1) R3m, 157.6 Å³ per formula unit, energy above the lowest 0.0 kJ/mol
   Mg: 1 F at 1.92 Å, 3 O at 1.99 Å
   Mn: 4 to 6 O at 1.94–2.18 Å, 0 to 1 F at 2.40 Å
   O: 3 to 4 Mn at 1.94–2.18 Å, 0 to 1 Mg at 1.99 Å
   F: 1 Mg at 1.92 Å, 3 Mn at 2.40 Å

2) P1, 159.4 Å³ per formula unit, energy above the lowest 80.6 kJ/mol
   Mg: 1 F at 1.92 Å, 4 O at 1.95–2.27 Å
   Mn: 4 to 6 O at 1.88–2.27 Å, 0 to 1 F at 2.29–2.35 Å
   O: 3 to 4 Mn at 1.88–2.27 Å, 0 to 1 Mg at 1.95–2.27 Å
   F: 1 Mg at 1.92 Å, 3 Mn at 2.29–2.35 Å

---

## Relaxed crystal structures (±0.05 eV/atom)

### Li2MnO2F
Space group P-1 (No. 2), 12 atoms in the conventional cell
Cell: a = 4.978 Å, b = 4.984 Å, c = 5.023 Å, α = 80.19 °, β = 63.57 °, γ = 74.27 °
Li ×1 at 0.5000 0.5000 0.0000; neighbours 2 F at 1.98 Å, 4 O at 2.12–2.21 Å
Li ×1 at 0.0000 0.0000 0.0000; neighbours 2 F at 2.00 Å, 4 O at 2.04–2.26 Å
Li ×2 at 0.1791 0.4929 0.6421; neighbours 4 O at 1.99–2.12 Å, 2 F at 2.18–2.26 Å
Mn ×2 at 0.3115 0.0022 0.3642; neighbours 4 O at 1.86–2.09 Å, 2 F at 2.04–2.38 Å, 2 Mn at 2.76–2.78 Å
O ×2 at 0.5638 0.2337 0.3529; neighbours 2 Mn at 1.90 Å, 4 Li at 2.07–2.26 Å
O ×2 at 0.0972 0.7647 0.3339; neighbours 2 Mn at 1.86–2.09 Å, 4 Li at 1.99–2.21 Å
F ×2 at 0.2453 0.2483 0.0193; neighbours 4 Li at 1.98–2.26 Å, 2 Mn at 2.04–2.38 Å
Volume 53.6 Å³ per formula unit, formation energy -2.416 eV/atom

### Sn2N2O
Space group P1 (No. 1), 40 atoms in the conventional cell
Cell: a = 8.662 Å, b = 8.667 Å, c = 8.676 Å, α = 109.42 °, β = 109.27 °, γ = 109.22 °
Sn ×1 at 0.0258 0.7372 0.7763; neighbours 3 N at 2.03–2.15 Å, 3 O at 2.10–2.30 Å
Sn ×1 at 0.0092 0.5093 0.0028; neighbours 4 N at 2.11–2.19 Å, 2 O at 2.14–2.17 Å
Sn ×1 at 0.2701 0.0247 0.2423; neighbours 4 N at 2.06–2.15 Å, 2 O at 2.29–2.39 Å
Sn ×1 at 0.2200 0.4695 0.7599; neighbours 3 N at 2.08–2.13 Å, 3 O at 2.09–2.22 Å
Sn ×1 at 0.7463 0.2133 0.4662; neighbours 4 N at 2.08–2.20 Å, 2 O at 2.09–2.34 Å
Sn ×1 at 0.7471 0.7172 0.9667; neighbours 4 N at 2.07–2.21 Å, 2 O at 2.23 Å
Sn ×1 at 0.4622 0.2482 0.7127; neighbours 3 N at 2.06–2.14 Å, 3 O at 2.10–2.25 Å
Sn ×1 at 0.4856 0.4981 0.4958; neighbours 4 N at 2.11–2.18 Å, 2 O at 2.13–2.17 Å
Sn ×1 at 0.5109 0.0086 0.0095; neighbours 4 N at 2.13–2.17 Å, 2 O at 2.15–2.18 Å
Sn ×1 at 0.9935 0.9902 0.4946; neighbours 4 N at 2.12–2.15 Å, 2 O at 2.15–2.20 Å
Sn ×1 at 0.5347 0.7502 0.2856; neighbours 6 N at 2.12–2.24 Å
Sn ×1 at 0.2498 0.7919 0.5276; neighbours 5 N at 2.07–2.21 Å, 1 O at 2.40 Å
Sn ×1 at 0.2639 0.2949 0.0461; neighbours 3 O at 2.09–2.28 Å, 3 N at 2.13 Å
Sn ×1 at 0.7927 0.5383 0.2671; neighbours 5 N at 2.09–2.18 Å, 1 O at 2.43 Å
Sn ×1 at 0.7041 0.9701 0.7448; neighbours 4 N at 2.10–2.18 Å, 2 O at 2.14–2.36 Å
Sn ×1 at 0.9659 0.2498 0.2135; neighbours 4 N at 2.09–2.21 Å, 2 O at 2.15–2.24 Å
N ×1 at 0.9581 0.4554 0.7200; neighbours 4 Sn at 2.08–2.19 Å
N ×1 at 0.4586 0.4994 0.7367; neighbours 4 Sn at 2.08–2.21 Å
N ×1 at 0.7754 0.0086 0.5460; neighbours 4 Sn at 2.10–2.22 Å
N ×1 at 0.4845 0.9605 0.2300; neighbours 4 Sn at 2.13–2.20 Å
N ×1 at 0.0052 0.7696 0.5508; neighbours 4 Sn at 2.03–2.18 Å
N ×1 at 0.2755 0.5412 0.0386; neighbours 4 Sn at 2.12–2.13 Å
N ×1 at 0.4993 0.0510 0.7786; neighbours 4 Sn at 2.06–2.21 Å
N ×1 at 0.2211 0.2560 0.2616; neighbours 4 Sn at 2.09–2.17 Å
N ×1 at 0.7659 0.7643 0.2236; neighbours 4 Sn at 2.07–2.22 Å
N ×1 at 0.7395 0.9625 0.9969; neighbours 4 Sn at 2.08–2.19 Å
N ×1 at 0.2281 0.0042 0.4571; neighbours 4 Sn at 2.06–2.17 Å
N ×1 at 0.5439 0.4920 0.2745; neighbours 4 Sn at 2.09–2.24 Å
N ×1 at 0.7392 0.2734 0.2453; neighbours 4 Sn at 2.12–2.14 Å
N ×1 at 0.0296 0.7727 0.0295; neighbours 4 Sn at 2.07–2.17 Å
N ×1 at 0.0416 0.5387 0.2642; neighbours 4 Sn at 2.11–2.21 Å
N ×1 at 0.4539 0.7301 0.5000; neighbours 4 Sn at 2.07–2.23 Å
O ×1 at 0.5528 0.2834 0.5181; neighbours 4 Sn at 2.09–2.39 Å
O ×1 at 0.9592 0.2292 0.9473; neighbours 4 Sn at 2.14–2.28 Å
O ×1 at 0.2824 0.7346 0.7852; neighbours 4 Sn at 2.09–2.40 Å
O ×1 at 0.2246 0.2209 0.7746; neighbours 4 Sn at 2.10–2.25 Å
O ×1 at 0.2660 0.0415 0.9831; neighbours 4 Sn at 2.09–2.30 Å
O ×1 at 0.0227 0.2340 0.4668; neighbours 4 Sn at 2.15–2.34 Å
O ×1 at 0.7295 0.4482 0.9466; neighbours 4 Sn at 2.10–2.43 Å
O ×1 at 0.7618 0.7171 0.7136; neighbours 4 Sn at 2.10–2.36 Å
Volume 63.1 Å³ per formula unit, formation energy -0.473 eV/atom

### PrMoO4F
Space group P2_1/c (No. 14), 28 atoms in the conventional cell
Cell: a = 6.923 Å, b = 6.532 Å, c = 9.961 Å, β = 115.70 °
Pr ×4 at 0.6966 0.6276 0.9223; neighbours 2 F at 2.34 Å, 7 O at 2.42–3.36 Å
Mo ×4 at 0.1670 0.6347 0.3344; neighbours 4 O at 1.73–1.81 Å, 1 F at 2.60 Å
O ×4 at 0.9470 0.6557 0.3725; neighbours 1 Mo at 1.73 Å, 1 Pr at 2.45 Å
O ×4 at 0.7119 0.9010 0.0905; neighbours 1 Mo at 1.75 Å, 2 Pr at 2.42–3.36 Å
O ×4 at 0.0603 0.6080 0.1357; neighbours 1 Mo at 1.80 Å, 2 Pr at 2.50–2.53 Å
O ×4 at 0.3333 0.8569 0.4178; neighbours 1 Mo at 1.81 Å, 2 Pr at 2.45–2.50 Å
F ×4 at 0.4849 0.8838 0.7621; neighbours 2 Pr at 2.34 Å, 1 Mo at 2.60 Å
Volume 101.5 Å³ per formula unit, formation energy -2.965 eV/atom

### Mg14NbFe
Space group Amm2 (No. 38), 32 atoms in the conventional cell
Cell: a = 9.983 Å, b = 6.147 Å, c = 10.952 Å
Mg ×2 at 0.0000 0.5000 0.6669; neighbours 12 Mg at 3.07–3.18 Å
Mg ×2 at 0.0000 0.0000 0.6665; neighbours 12 Mg at 3.07–3.18 Å
Mg ×4 at 0.5000 0.7462 0.4212; neighbours 8 Mg at 2.96–3.12 Å, 2 Nb at 3.09–3.19 Å, 2 Fe at 3.11–3.17 Å
Mg ×4 at 0.0000 0.7519 0.4179; neighbours 12 Mg at 3.05–3.22 Å
Mg ×8 at 0.2645 0.7511 0.5861; neighbours 1 Fe at 2.95 Å, 10 Mg at 2.96–3.25 Å, 1 Nb at 2.97 Å
Mg ×4 at 0.2641 0.0000 0.3247; neighbours 1 Fe at 2.91 Å, 11 Mg at 3.02–3.25 Å
Mg ×4 at 0.2538 0.5000 0.3282; neighbours 1 Nb at 2.98 Å, 11 Mg at 3.06–3.22 Å
Nb ×2 at 0.5000 0.0000 0.6748; neighbours 10 Mg at 2.97–3.19 Å, 2 Fe at 3.07 Å
Fe ×2 at 0.5000 0.5000 0.6689; neighbours 10 Mg at 2.91–3.17 Å, 2 Nb at 3.07 Å
Volume 336.1 Å³ per formula unit, formation energy 0.133 eV/atom

### Cu7Te2S2O20
Space group P1 (No. 1), 31 atoms in the conventional cell
Cell: a = 6.960 Å, b = 7.479 Å, c = 7.655 Å, α = 78.52 °, β = 76.74 °, γ = 85.89 °
Cu ×1 at 0.3851 0.8226 0.8040; neighbours 5 O at 1.84–2.24 Å
Cu ×1 at 0.6245 0.1778 0.1996; neighbours 5 O at 1.91–2.18 Å
Cu ×1 at 0.7521 0.5352 0.2554; neighbours 4 O at 1.80–1.86 Å
Cu ×1 at 0.2463 0.4744 0.7338; neighbours 5 O at 1.79–2.47 Å
Cu ×1 at 0.0083 0.9980 0.0032; neighbours 4 O at 1.81–1.85 Å
Cu ×1 at 0.9966 0.5025 0.4969; neighbours 4 O at 1.79–1.90 Å
Cu ×1 at 0.5003 0.5017 0.9988; neighbours 6 O at 1.82–2.39 Å
Te ×1 at 0.8784 0.8148 0.7518; neighbours 4 O at 1.88–2.18 Å
Te ×1 at 0.1276 0.1890 0.2517; neighbours 4 O at 1.90–2.11 Å
S ×1 at 0.6034 0.2096 0.6627; neighbours 4 O at 1.44–1.50 Å
S ×1 at 0.3893 0.7854 0.3398; neighbours 4 O at 1.45–1.51 Å
O ×1 at 0.9975 0.5772 0.7203; neighbours 2 Cu at 1.86–1.90 Å, 1 Te at 1.94 Å
O ×1 at 0.9958 0.4259 0.2762; neighbours 2 Cu at 1.86–1.89 Å, 1 Te at 1.96 Å
O ×1 at 0.1428 0.9310 0.7863; neighbours 2 Cu at 1.84 Å, 1 Te at 2.18 Å
O ×1 at 0.8782 0.0682 0.2156; neighbours 2 Cu at 1.83–1.91 Å, 1 Te at 2.11 Å
O ×1 at 0.4898 0.3609 0.7470; neighbours 1 S at 1.50 Å, 2 Cu at 1.86–2.39 Å
O ×1 at 0.5040 0.6372 0.2498; neighbours 1 S at 1.51 Å, 2 Cu at 1.84–2.35 Å
O ×1 at 0.7840 0.6325 0.4429; neighbours 2 Cu at 1.79 Å
O ×1 at 0.2076 0.3693 0.5551; neighbours 2 Cu at 1.79–1.81 Å
O ×1 at 0.8376 0.8215 0.0018; neighbours 1 Cu at 1.84 Å, 1 Te at 1.88 Å
O ×1 at 0.1750 0.1735 0.0011; neighbours 1 Cu at 1.81 Å, 1 Te at 1.90 Å
O ×1 at 0.6181 0.6890 0.8191; neighbours 2 Cu at 1.85 Å, 1 Te at 2.01 Å
O ×1 at 0.3806 0.3175 0.1749; neighbours 2 Cu at 1.82–1.96 Å, 1 Te at 1.98 Å
O ×1 at 0.2759 0.6006 0.9150; neighbours 3 Cu at 1.84–1.88 Å
O ×1 at 0.7255 0.4137 0.0743; neighbours 3 Cu at 1.83–1.93 Å
O ×1 at 0.5276 0.0326 0.7785; neighbours 1 S at 1.49 Å, 1 Cu at 1.87 Å
O ×1 at 0.4726 0.9616 0.2412; neighbours 1 S at 1.47 Å, 1 Cu at 1.93 Å
O ×1 at 0.8059 0.2183 0.6808; neighbours 1 S at 1.45 Å
O ×1 at 0.1887 0.7810 0.3141; neighbours 1 S at 1.46 Å
O ×1 at 0.5833 0.2256 0.4773; neighbours 1 S at 1.44 Å, 1 Cu at 2.18 Å
O ×1 at 0.3977 0.7517 0.5311; neighbours 1 S at 1.45 Å, 2 Cu at 2.24–2.47 Å
Volume 380.0 Å³ per formula unit, formation energy -0.854 eV/atom

### NiLa2ZrO6
Space group Fm-3m (No. 225), 40 atoms in the conventional cell
Cell: a = 7.995 Å
La ×8 at 0.7500 0.2500 0.7500; neighbours 12 O at 2.83 Å
Zr ×4 at 0.0000 0.0000 0.0000; neighbours 6 O at 2.02 Å
Ni ×4 at 0.0000 0.5000 0.0000; neighbours 6 O at 1.97 Å
O ×24 at 0.0000 0.5000 0.7532; neighbours 1 Ni at 1.97 Å, 1 Zr at 2.02 Å, 4 La at 2.83 Å
Volume 127.8 Å³ per formula unit, formation energy -3.131 eV/atom

### CoCuP2O8
Space group P2_1/m (No. 11), 24 atoms in the conventional cell
Cell: a = 4.836 Å, b = 5.820 Å, c = 9.954 Å, β = 95.69 °
Co ×2 at 0.5569 0.7500 0.7945; neighbours 6 O at 1.90–2.18 Å
Cu ×2 at 0.1442 0.2500 0.6931; neighbours 4 O at 1.79–1.82 Å
P ×2 at 0.6119 0.2500 0.9013; neighbours 4 O at 1.51–1.56 Å
P ×2 at 0.0474 0.7500 0.6073; neighbours 4 O at 1.49–1.57 Å
O ×2 at 0.3389 0.7500 0.9467; neighbours 1 P at 1.51 Å, 1 Co at 1.93 Å
O ×2 at 0.2909 0.2500 0.8660; neighbours 1 P at 1.56 Å, 1 Cu at 1.79 Å
O ×4 at 0.7341 0.0360 0.8380; neighbours 1 P at 1.54 Å, 1 Co at 1.90 Å
O ×4 at 0.2249 0.5550 0.6820; neighbours 1 P at 1.57 Å, 1 Cu at 1.82 Å, 1 Co at 2.18 Å
O ×2 at 0.7453 0.7500 0.6256; neighbours 1 P at 1.49 Å, 1 Co at 1.99 Å
O ×2 at 0.9015 0.2500 0.5420; neighbours 1 P at 1.53 Å, 1 Cu at 1.81 Å
Volume 139.4 Å³ per formula unit, formation energy -1.746 eV/atom

### Cu2Cr3NbS8
Space group P2/m (No. 10), 14 atoms in the conventional cell
Cell: a = 5.820 Å, b = 6.905 Å, c = 5.875 Å, β = 92.96 °
Nb ×1 at 0.0000 0.5000 0.5000; neighbours 6 S at 2.45–2.47 Å
Cr ×2 at 0.0000 0.2483 0.0000; neighbours 6 S at 2.37–2.41 Å
Cr ×1 at 0.0000 0.0000 0.5000; neighbours 6 S at 2.38–2.43 Å
Cu ×1 at 0.5000 0.0000 0.5000; neighbours 6 S at 2.42–2.53 Å
Cu ×1 at 0.5000 0.5000 0.5000; neighbours 6 S at 2.40–2.57 Å
S ×2 at 0.2276 0.0000 0.1754; neighbours 3 Cr at 2.37 Å, 1 Cu at 2.42 Å
S ×2 at 0.2402 0.5000 0.1695; neighbours 1 Cu at 2.40 Å, 2 Cr at 2.41 Å, 1 Nb at 2.45 Å
S ×4 at 0.2446 0.2457 0.6816; neighbours 2 Cr at 2.41–2.43 Å, 1 Nb at 2.47 Å, 2 Cu at 2.53–2.57 Å
Volume 235.8 Å³ per formula unit, formation energy -0.785 eV/atom

---

## Relaxed crystal structures (±0.03 eV per atom)

### MnF4
Space group Fdd2 (No. 43), 40 atoms in the conventional cell
Cell: a = 8.860 Å, b = 8.940 Å, c = 5.648 Å
Mn ×8 at 0.0000 0.5000 0.0459
F ×16 at 0.3949 0.6015 0.2905
F ×16 at 0.8976 0.5977 0.2482
Volume 55.9 Å³ per formula unit, formation energy -11.49 eV per formula unit

### MnF4
Space group I4_1/a (No. 88), 80 atoms in the conventional cell, origin choice 2
Cell: a = 12.564 Å, c = 5.927 Å
Mn ×16 at 0.1204 0.1206 0.2658
F ×16 at 0.9751 0.1187 0.2221
F ×16 at 0.2666 0.6198 0.7240
F ×16 at 0.6121 0.7210 0.9570
F ×16 at 0.1133 0.0217 0.4610
Volume 58.5 Å³ per formula unit, formation energy -11.49 eV per formula unit

### MnF3
Space group P321 (No. 150), 24 atoms in the conventional cell
Cell: a = 8.337 Å, c = 4.573 Å
Mn ×3 at 0.6671 0.6671 0.5000
Mn ×3 at 0.0000 0.6645 0.0000
F ×6 at 0.1136 0.8757 0.7641
F ×6 at 0.2306 0.7959 0.2741
F ×6 at 0.4588 0.9019 0.7608
Volume 45.9 Å³ per formula unit, formation energy -10.76 eV per formula unit

### Mn7F16
Space group R-3 (No. 148), 69 atoms in the conventional cell
Cell: a = 6.412 Å, c = 26.033 Å
Mn ×18 at 0.6632 0.9690 0.4464
Mn ×3 at 0.3333 0.6667 0.6667
F ×6 at 0.6667 0.3333 0.5702
F ×18 at 0.6494 0.0953 0.3735
F ×18 at 0.6127 0.9294 0.5290
F ×6 at 0.0000 0.0000 0.5719
Volume 309.0 Å³ per formula unit, formation energy -65.55 eV per formula unit